Crystal structures (computed, from a machine-learned potential, ±0.07 eV per atom)

### Rb4SiO4
Space group P2_1/c (No. 14), 36 atoms in the conventional cell
Cell: a = 10.869 Å, b = 6.548 Å, c = 10.594 Å, β = 113.03 °
Rb ×4 at 0.9258 0.4216 0.2884; neighbours 7 O at 2.72–3.31 Å
Rb ×4 at 0.8498 0.8775 0.4315; neighbours 6 O at 2.75–3.64 Å
Rb ×4 at 0.6214 0.6782 0.1054; neighbours 5 O at 2.68–3.35 Å
Rb ×4 at 0.5879 0.1751 0.2186; neighbours 6 O at 2.79–3.72 Å
Si ×4 at 0.7613 0.1223 0.0167; neighbours 4 O at 1.64–1.66 Å
O ×4 at 0.9020 0.2179 0.0200; neighbours 1 Si at 1.64 Å, 6 Rb at 2.72–3.72 Å
O ×4 at 0.7929 0.9922 0.1596; neighbours 1 Si at 1.65 Å, 6 Rb at 2.68–3.64 Å
O ×4 at 0.6879 0.5271 0.3811; neighbours 1 Si at 1.66 Å, 6 Rb at 2.81–3.35 Å
O ×4 at 0.6595 0.1844 0.5077; neighbours 1 Si at 1.66 Å, 6 Rb at 2.69–3.31 Å
Volume 173.5 Å³ per formula unit, formation energy -20.27 eV per formula unit

---

### Tb2IrAg
Space group Fm-3m (No. 225), 16 atoms in the conventional cell
Cell: a = 6.987 Å
Tb ×8 at 0.2500 0.2500 0.2500; neighbours 4 Ir at 3.03 Å, 4 Ag at 3.03 Å, 6 Tb at 3.49 Å
Ag ×4 at 0.0000 0.0000 0.0000; neighbours 8 Tb at 3.03 Å, 6 Ir at 3.49 Å
Ir ×4 at 0.5000 0.0000 0.0000; neighbours 8 Tb at 3.03 Å, 6 Ag at 3.49 Å
Volume 85.3 Å³ per formula unit, formation energy -2.20 eV per formula unit
Same arrangement of atoms: LiIrGa2, TaRu2Zn, LiVRh2, MnCo2Ge

---

### Nd3TiCl5O4
Space group P1 (No. 1), 52 atoms in the conventional cell
Cell: a = 3.992 Å, b = 14.312 Å, c = 16.432 Å, α = 90.00 °, β = 90.01 °, γ = 90.01 °
Nd ×1 at 0.2483 0.7376 0.8690; neighbours 3 O at 2.21–2.74 Å, 7 Cl at 2.88–3.23 Å
Nd ×1 at 0.7488 0.2624 0.1310; neighbours 3 O at 2.21–2.74 Å, 7 Cl at 2.88–3.23 Å
Nd ×1 at 0.7484 0.2376 0.6310; neighbours 3 O at 2.21–2.74 Å, 7 Cl at 2.88–3.23 Å
Nd ×1 at 0.2502 0.7624 0.3690; neighbours 3 O at 2.21–2.74 Å, 7 Cl at 2.88–3.23 Å
Nd ×1 at 0.2483 0.9155 0.6201; neighbours 3 O at 2.23–2.82 Å, 7 Cl at 2.88–3.19 Å
Nd ×1 at 0.7490 0.0845 0.3799; neighbours 3 O at 2.23–2.82 Å, 7 Cl at 2.88–3.18 Å
Nd ×1 at 0.7486 0.4155 0.8799; neighbours 3 O at 2.23–2.82 Å, 7 Cl at 2.88–3.19 Å
Nd ×1 at 0.2499 0.5845 0.1201; neighbours 3 O at 2.23–2.82 Å, 7 Cl at 2.88–3.19 Å
Nd ×1 at 0.2493 0.4154 0.3821; neighbours 3 O at 2.25–2.94 Å, 7 Cl at 2.94–3.25 Å
Nd ×1 at 0.7492 0.5846 0.6179; neighbours 3 O at 2.25–2.94 Å, 7 Cl at 2.94–3.25 Å
Nd ×1 at 0.7494 0.9155 0.1179; neighbours 3 O at 2.25–2.94 Å, 7 Cl at 2.94–3.25 Å
Nd ×1 at 0.2492 0.0846 0.8821; neighbours 3 O at 2.25–2.94 Å, 7 Cl at 2.94–3.25 Å
Ti ×1 at 0.2801 0.4114 0.7079; neighbours 5 O at 1.84–2.14 Å
Ti ×1 at 0.7185 0.5886 0.2921; neighbours 5 O at 1.84–2.14 Å
Ti ×1 at 0.7800 0.9114 0.7921; neighbours 5 O at 1.84–2.14 Å
Ti ×1 at 0.2805 0.0886 0.2079; neighbours 5 O at 1.84–2.14 Å
Cl ×1 at 0.2491 0.2831 0.9774; neighbours 5 Nd at 3.18–3.25 Å
Cl ×1 at 0.7491 0.7168 0.0225; neighbours 5 Nd at 3.18–3.25 Å
Cl ×1 at 0.7487 0.7832 0.5225; neighbours 5 Nd at 3.18–3.25 Å
Cl ×1 at 0.2491 0.2168 0.4774; neighbours 5 Nd at 3.18–3.25 Å
Cl ×1 at 0.2489 0.9032 0.9817; neighbours 4 Nd at 3.00–3.07 Å
Cl ×1 at 0.7490 0.0968 0.0183; neighbours 4 Nd at 3.00–3.07 Å
Cl ×1 at 0.7490 0.4032 0.5183; neighbours 4 Nd at 3.00–3.07 Å
Cl ×1 at 0.2494 0.5968 0.4817; neighbours 4 Nd at 3.00–3.07 Å
Cl ×1 at 0.2484 0.0988 0.7035; neighbours 4 Nd at 2.94–3.06 Å
Cl ×1 at 0.7491 0.9012 0.2965; neighbours 4 Nd at 2.94–3.06 Å
Cl ×1 at 0.7484 0.5988 0.7965; neighbours 4 Nd at 2.94–3.06 Å
Cl ×1 at 0.2497 0.4012 0.2035; neighbours 4 Nd at 2.94–3.06 Å
Cl ×1 at 0.2485 0.7264 0.6806; neighbours 4 Nd at 2.88–3.10 Å
Cl ×1 at 0.7492 0.2736 0.3194; neighbours 4 Nd at 2.88–3.10 Å
Cl ×1 at 0.7487 0.2264 0.8194; neighbours 4 Nd at 2.88–3.10 Å
Cl ×1 at 0.2495 0.7736 0.1806; neighbours 4 Nd at 2.88–3.10 Å
Cl ×1 at 0.2490 0.5569 0.9457; neighbours 4 Nd at 2.88–3.04 Å
Cl ×1 at 0.7494 0.4431 0.0543; neighbours 4 Nd at 2.88–3.04 Å
Cl ×1 at 0.7489 0.0569 0.5543; neighbours 4 Nd at 2.88–3.04 Å
Cl ×1 at 0.2488 0.9431 0.4457; neighbours 4 Nd at 2.88–3.04 Å
O ×1 at 0.2444 0.9072 0.7914; neighbours 2 Ti at 1.86–2.14 Å, 3 Nd at 2.74–2.94 Å
O ×1 at 0.7449 0.0928 0.2086; neighbours 2 Ti at 1.86–2.14 Å, 3 Nd at 2.74–2.94 Å
O ×1 at 0.7445 0.4072 0.7086; neighbours 2 Ti at 1.85–2.14 Å, 3 Nd at 2.74–2.94 Å
O ×1 at 0.2541 0.5928 0.2914; neighbours 2 Ti at 1.86–2.14 Å, 3 Nd at 2.74–2.94 Å
O ×1 at 0.2479 0.2995 0.6534; neighbours 1 Ti at 1.84 Å, 2 Nd at 2.21 Å
O ×1 at 0.7507 0.7005 0.3466; neighbours 1 Ti at 1.84 Å, 2 Nd at 2.21 Å
O ×1 at 0.7478 0.7995 0.8466; neighbours 1 Ti at 1.84 Å, 2 Nd at 2.21 Å
O ×1 at 0.2483 0.2005 0.1534; neighbours 1 Ti at 1.84 Å, 2 Nd at 2.21 Å
O ×1 at 0.2479 0.4101 0.8195; neighbours 1 Ti at 1.84 Å, 2 Nd at 2.23 Å
O ×1 at 0.7505 0.5899 0.1806; neighbours 1 Ti at 1.84 Å, 2 Nd at 2.23 Å
O ×1 at 0.7477 0.9101 0.6805; neighbours 1 Ti at 1.84 Å, 2 Nd at 2.23 Å
O ×1 at 0.2484 0.0899 0.3195; neighbours 1 Ti at 1.84 Å, 2 Nd at 2.23 Å
O ×1 at 0.2485 0.5208 0.6499; neighbours 1 Ti at 1.84 Å, 2 Nd at 2.25 Å
O ×1 at 0.7500 0.4792 0.3501; neighbours 1 Ti at 1.84 Å, 2 Nd at 2.25 Å
O ×1 at 0.7484 0.0208 0.8501; neighbours 1 Ti at 1.84 Å, 2 Nd at 2.25 Å
O ×1 at 0.2488 0.9792 0.1499; neighbours 1 Ti at 1.84 Å, 2 Nd at 2.25 Å
Volume 234.7 Å³ per formula unit, formation energy -41.20 eV per formula unit

---

### DyHO2
Space group Pmn2_1 (No. 31), 8 atoms in the conventional cell
Cell: a = 3.507 Å, b = 4.853 Å, c = 5.460 Å
Dy ×2 at 0.0000 0.7181 0.9860; neighbours 6 O at 2.20–2.39 Å
H ×2 at 0.5000 0.1773 0.9603; neighbours 1 O at 0.99 Å
O ×2 at 0.5000 0.0129 0.8525; neighbours 1 H at 0.99 Å, 3 Dy at 2.38 Å
O ×2 at 0.0000 0.5167 0.6241; neighbours 3 Dy at 2.20–2.22 Å
Volume 46.5 Å³ per formula unit, formation energy -11.42 eV per formula unit

---

### EuIn3
Space group P6_3/mmc (No. 194), 8 atoms in the conventional cell
Cell: a = 6.809 Å, c = 5.155 Å
Eu ×2 at 0.6667 0.3333 0.2500; neighbours 12 In at 3.31–3.41 Å, 6 Eu at 4.70 Å
In ×6 at 0.3151 0.1575 0.7500; neighbours 6 In at 3.18–3.22 Å, 4 Eu at 3.31–3.41 Å
Volume 103.5 Å³ per formula unit, formation energy -1.87 eV per formula unit
Same arrangement of atoms: KHg3

---

### V3O5
Space group P-1 (No. 2), 16 atoms in the conventional cell
Cell: a = 5.043 Å, b = 5.580 Å, c = 6.947 Å, α = 109.05 °, β = 90.44 °, γ = 116.61 °
V ×2 at 0.1369 0.2644 0.7223; neighbours 6 O at 1.73–2.17 Å, 1 V at 2.78 Å
V ×2 at 0.1262 0.2595 0.2211; neighbours 6 O at 1.88–2.12 Å, 1 V at 2.78 Å
V ×1 at 0.5000 0.0000 0.5000; neighbours 6 O at 1.96–2.03 Å
V ×1 at 0.5000 0.0000 0.0000; neighbours 6 O at 1.99–2.03 Å
O ×2 at 0.8468 0.3737 0.6598; neighbours 3 V at 1.88–1.96 Å
O ×2 at 0.5531 0.3985 0.1625; neighbours 3 V at 1.73–2.03 Å
O ×2 at 0.0824 0.8454 0.0612; neighbours 4 V at 1.97–2.12 Å
O ×2 at 0.7667 0.8348 0.5537; neighbours 4 V at 1.94–2.17 Å
O ×2 at 0.3077 0.0057 0.7516; neighbours 4 V at 1.99–2.07 Å
Volume 81.2 Å³ per formula unit, formation energy -20.43 eV per formula unit

---

### AgClO2
Space group Pcca (No. 54), 16 atoms in the conventional cell
Cell: a = 6.056 Å, b = 6.580 Å, c = 6.077 Å
Ag ×4 at 0.5000 0.8902 0.2500; neighbours 6 O at 2.42–2.57 Å, 1 Cl at 3.17 Å
Cl ×4 at 0.0000 0.3715 0.7500; neighbours 2 O at 1.58 Å, 1 Ag at 3.17 Å
O ×8 at 0.6508 0.2296 0.3952; neighbours 1 Cl at 1.58 Å, 3 Ag at 2.42–2.57 Å
Volume 60.5 Å³ per formula unit, formation energy 0.18 eV per formula unit

---

### U3N
Space group Pm-3m (No. 221), 4 atoms in the conventional cell
Cell: a = 4.036 Å
U ×3 at 0.5000 0.0000 0.0000; neighbours 4 N at 2.85 Å
N ×1 at 0.5000 0.5000 0.5000; neighbours 12 U at 2.85 Å
Volume 65.7 Å³ per formula unit, formation energy 1.36 eV per formula unit
Same arrangement of atoms: InSb3